Relaxed crystal structures (calculated, machine-learned potential, ±0.07 eV per atom)

ThNi2
Space group P6/mmm (No. 191), 3 atoms in the conventional cell
Cell: a = 4.115 Å, c = 3.710 Å
Th ×1 at 0.0000 0.0000 0.0000; neighbours 12 Ni at 3.01 Å, 8 Th at 3.71–4.12 Å
Ni ×2 at 0.3333 0.6667 0.5000; neighbours 3 Ni at 2.38 Å, 6 Th at 3.01 Å
Volume 54.4 Å³ per formula unit, formation energy -1.25 eV per formula unit

---

NiH14C2N10Cl2O6
Space group P2_1/c (No. 14), 70 atoms in the conventional cell
Cell: a = 7.726 Å, b = 12.886 Å, c = 7.807 Å, β = 119.92 °
Ni ×2 at 0.5000 0.0000 0.0000; neighbours 4 N at 2.06–2.10 Å, 2 Cl at 2.45 Å
H ×4 at 0.2014 0.1331 0.8682; neighbours 1 N at 1.02 Å
H ×4 at 0.2403 0.9447 0.3197; neighbours 1 N at 1.01 Å
H ×4 at 0.3889 0.1853 0.8589; neighbours 1 N at 1.02 Å
H ×4 at 0.1354 0.1557 0.5340; neighbours 1 N at 1.03 Å
H ×4 at 0.1098 0.7795 0.7644; neighbours 1 O at 0.97 Å
H ×4 at 0.0835 0.0507 0.2763; neighbours 1 N at 1.02 Å
H ×4 at 0.0898 0.7039 0.6014; neighbours 1 O at 0.97 Å
C ×4 at 0.2762 0.0165 0.5654; neighbours 3 N at 1.32–1.36 Å
N ×4 at 0.3101 0.1180 0.8341; neighbours 2 H at 1.02 Å, 1 N at 1.41 Å, 1 Ni at 2.06 Å
N ×4 at 0.2159 0.0970 0.6300; neighbours 1 H at 1.03 Å, 1 C at 1.34 Å, 1 N at 1.41 Å
N ×4 at 0.1982 0.0052 0.3726; neighbours 2 H at 1.01 Å, 1 C at 1.32 Å
N ×4 at 0.4124 0.9540 0.7106; neighbours 1 N at 1.35 Å, 1 C at 1.36 Å, 1 Ni at 2.10 Å
N ×4 at 0.4803 0.8688 0.6622; neighbours 2 O at 1.23 Å, 1 N at 1.35 Å
Cl ×4 at 0.7813 0.0944 0.0128; neighbours 1 Ni at 2.45 Å
O ×4 at 0.6021 0.8164 0.8026; neighbours 1 N at 1.23 Å
O ×4 at 0.4264 0.8447 0.4894; neighbours 1 N at 1.24 Å
O ×4 at 0.0125 0.7457 0.6428; neighbours 2 H at 0.97 Å
Volume 336.9 Å³ per formula unit, formation energy -12.49 eV per formula unit

---

U2S5
Space group Pbcn (No. 60), 28 atoms in the conventional cell
Cell: a = 7.419 Å, b = 9.879 Å, c = 7.468 Å
U ×8 at 0.7337 0.1474 0.0171; neighbours 10 S at 2.79–3.05 Å
S ×8 at 0.8643 0.6073 0.3857; neighbours 4 U at 2.79–2.87 Å
S ×8 at 0.3997 0.6002 0.8517; neighbours 1 S at 2.13 Å, 4 U at 2.86–3.05 Å
S ×4 at 0.5000 0.7509 0.2500; neighbours 4 U at 2.82 Å
Volume 136.8 Å³ per formula unit, formation energy -11.20 eV per formula unit

---

W2TeSeS2
Space group P3m1 (No. 156), 12 atoms in the conventional cell
Cell: a = 3.266 Å, c = 35.641 Å
Te ×1 at 0.6667 0.3333 0.4160; neighbours 3 W at 2.68 Å, 6 Te at 3.27 Å
Te ×1 at 0.6667 0.3333 0.5231; neighbours 3 W at 2.68 Å, 6 Te at 3.27 Å
W ×1 at 0.3333 0.6667 0.1001; neighbours 6 S at 2.43 Å
W ×1 at 0.3333 0.6667 0.4696; neighbours 6 Te at 2.68 Å, 6 W at 3.27 Å
W ×1 at 0.6667 0.3333 0.2767; neighbours 6 Se at 2.52 Å
W ×1 at 0.6667 0.3333 0.6566; neighbours 6 S at 2.43 Å
Se ×1 at 0.3333 0.6667 0.3237; neighbours 3 W at 2.52 Å
Se ×1 at 0.3333 0.6667 0.2297; neighbours 3 W at 2.52 Å
S ×1 at 0.3333 0.6667 0.6995; neighbours 3 W at 2.43 Å
S ×1 at 0.6667 0.3333 0.0572; neighbours 3 W at 2.43 Å
S ×1 at 0.6667 0.3333 0.1431; neighbours 3 W at 2.43 Å
S ×1 at 0.3333 0.6667 0.6135; neighbours 3 W at 2.43 Å
Volume 164.6 Å³ per formula unit, formation energy -3.39 eV per formula unit